# Crystal structure (computed, machine-learned potential, ±0.03 eV/atom)

Lu3S4
Space group I4/mmm (No. 139), 14 atoms in the conventional cell
Cell: a = 5.337 Å, c = 10.597 Å
Lu ×4 at 0.0000 0.5000 0.7500; neighbours 6 S at 2.65–2.67 Å
Lu ×2 at 0.5000 0.5000 0.0000; neighbours 6 S at 2.66 Å
S ×4 at 0.5000 0.0000 0.0000; neighbours 4 Lu at 2.65–2.67 Å
S ×4 at 0.5000 0.5000 0.7489; neighbours 5 Lu at 2.66 Å
Volume 150.9 Å³ per formula unit, formation energy -2.255 eV/atom